# Crystal structure (calculated, machine-learned potential, ±0.03 eV/atom)

ZnCu2O4
Space group Pmmn (No. 59), 28 atoms in the conventional cell, origin choice 2
Cell: a = 5.706 Å, b = 10.042 Å, c = 4.967 Å
Zn ×2 at 0.2500 0.2500 0.6456; neighbours 6 O at 2.03–2.20 Å
Zn ×2 at 0.2500 0.7500 0.9770; neighbours 6 O at 2.08–2.19 Å
Cu ×4 at 0.7500 0.9855 0.9892; neighbours 6 O at 1.95–2.06 Å
Cu ×4 at 0.0000 0.0000 0.5000; neighbours 6 O at 1.93–2.00 Å
O ×4 at 0.7500 0.8929 0.6445; neighbours 3 Cu at 1.93–1.95 Å, 1 Zn at 2.03 Å
O ×4 at 0.7500 0.0992 0.3092; neighbours 3 Cu at 1.96–1.98 Å, 1 Zn at 2.08 Å
O ×8 at 0.9974 0.1131 0.8326; neighbours 3 Cu at 1.96–2.06 Å, 2 Zn at 2.19 Å
Volume 71.1 Å³ per formula unit, formation energy -0.724 eV/atom

* * *

# Crystal structure (±0.7 kcal/mol per atom)

MgFe6O9F3
Space group P1 (No. 1), 19 atoms in the conventional cell
Cell: a = 5.544 Å, b = 5.700 Å, c = 7.132 Å, α = 69.84 °, β = 72.79 °, γ = 77.93 °
Mg ×1 at 0.6595 0.1548 0.3347; neighbours 5 O at 1.92–2.11 Å, 1 F at 1.96 Å
Fe ×1 at 0.6706 0.6731 0.8358; neighbours 4 O at 1.91–2.04 Å, 2 F at 2.02 Å
Fe ×1 at 0.7214 0.6323 0.3286; neighbours 5 O at 1.92–2.04 Å, 1 F at 2.48 Å
Fe ×1 at 0.3657 0.3223 0.6675; neighbours 5 O at 1.83–2.12 Å, 1 F at 2.30 Å
Fe ×1 at 0.2936 0.3650 0.1367; neighbours 4 O at 1.85–2.26 Å, 2 F at 1.91–2.16 Å
Fe ×1 at 0.0224 0.0028 0.5173; neighbours 4 O at 1.87–2.18 Å, 2 F at 1.96–2.02 Å
Fe ×1 at 0.9548 0.0434 0.9845; neighbours 5 O at 1.91–2.02 Å, 1 F at 2.38 Å
O ×1 at 0.9244 0.8879 0.2904; neighbours 1 Mg at 1.92 Å, 3 Fe at 1.92–2.18 Å
O ×1 at 0.2364 0.2404 0.9474; neighbours 3 Fe at 1.83–2.01 Å
O ×1 at 0.5781 0.5469 0.6344; neighbours 3 Fe at 1.83–2.04 Å
O ×1 at 0.1178 0.1238 0.6937; neighbours 3 Fe at 1.87–1.93 Å
O ×1 at 0.7612 0.7792 0.0306; neighbours 3 Fe at 1.91–1.96 Å
O ×1 at 0.4235 0.4434 0.3789; neighbours 3 Fe at 1.88–2.26 Å, 1 Mg at 1.93 Å
O ×1 at 0.6568 0.0204 0.6412; neighbours 3 Fe at 1.95–2.12 Å, 1 Mg at 2.05 Å
O ×1 at 0.9634 0.3373 0.3185; neighbours 3 Fe at 1.91–1.98 Å, 1 Mg at 2.11 Å
O ×1 at 0.6727 0.3160 0.0269; neighbours 3 Fe at 2.00–2.02 Å, 1 Mg at 2.05 Å
F ×1 at 0.3798 0.9913 0.3369; neighbours 1 Mg at 1.96 Å, 3 Fe at 2.02–2.48 Å
F ×1 at 0.0371 0.6445 0.6752; neighbours 3 Fe at 1.96–2.30 Å
F ×1 at 0.2988 0.7132 0.9799; neighbours 3 Fe at 1.91–2.38 Å
Volume 200.6 Å³ per formula unit, formation energy −822 kcal/mol